Relaxed crystal structures (calculated, ±0.05 eV per atom)

### K2H3PO5
Space group P2_1/c (No. 14), 88 atoms in the conventional cell
Cell: a = 9.668 Å, b = 9.926 Å, c = 11.871 Å, β = 108.61 °
K ×4 at 0.1360 0.6894 0.0143
K ×4 at 0.3456 0.6031 0.3534
K ×4 at 0.2438 0.0820 0.1084
K ×4 at 0.5210 0.9434 0.3705
P ×4 at 0.1951 0.1912 0.3634
P ×4 at 0.4927 0.2756 0.3745
H ×4 at 0.0139 0.6067 0.3360
H ×4 at 0.0409 0.4573 0.3752
H ×4 at 0.0690 0.7960 0.2394
H ×4 at 0.1906 0.9060 0.2841
H ×4 at 0.1590 0.3916 0.1919
H ×4 at 0.1681 0.3987 0.0679
O ×4 at 0.0805 0.5467 0.3951
O ×4 at 0.1266 0.2191 0.4593
O ×4 at 0.0922 0.2331 0.2406
O ×4 at 0.1611 0.8277 0.2311
O ×4 at 0.2528 0.0498 0.3647
O ×4 at 0.1822 0.4560 0.1386
O ×4 at 0.3306 0.2953 0.3921
O ×4 at 0.4686 0.2078 0.2558
O ×4 at 0.5814 0.1919 0.4792
O ×4 at 0.5468 0.4188 0.3797
Volume 135.0 Å³ per formula unit, formation energy -21.79 eV per formula unit

### H10SO8
Space group P2_1 (No. 4), 38 atoms in the conventional cell
Cell: a = 6.267 Å, b = 7.463 Å, c = 7.488 Å, β = 91.94 °
H ×2 at 0.8316 0.4818 0.7726
H ×2 at 0.6695 0.0322 0.2678
H ×2 at 0.8522 0.2987 0.9027
H ×2 at 0.8493 0.6814 0.6019
H ×2 at 0.6488 0.1538 0.4541
H ×2 at 0.6506 0.8540 0.0693
H ×2 at 0.9413 0.4882 0.9825
H ×2 at 0.9181 0.5011 0.5152
H ×2 at 0.5612 0.2406 0.2651
H ×2 at 0.5838 0.7709 0.2499
S ×2 at 0.2500 0.4981 0.2469
O ×2 at 0.8279 0.4312 0.9047
O ×2 at 0.8192 0.5528 0.5990
O ×2 at 0.6731 0.1619 0.3224
O ×2 at 0.6831 0.8552 0.1978
O ×2 at 0.3879 0.3632 0.1650
O ×2 at 0.3792 0.6373 0.3392
O ×2 at 0.1107 0.4112 0.3736
O ×2 at 0.1226 0.5866 0.1009
Volume 175.0 Å³ per formula unit, formation energy -22.83 eV per formula unit


Relaxed crystal structures (±1.2 kcal/mol per atom)

CsAuTe
Space group Pmma (No. 51), 6 atoms in the conventional cell
Cell: a = 5.988 Å, b = 5.273 Å, c = 7.251 Å
Cs ×2 at 0.7500 0.5000 0.7934; neighbours 4 Au at 3.70 Å, 6 Te at 3.99 Å, 8 Cs at 4.24–5.99 Å
Te ×2 at 0.2500 0.0000 0.7936; neighbours 2 Au at 2.60 Å, 6 Cs at 3.99 Å
Au ×2 at 0.5000 0.0000 0.5000; neighbours 2 Te at 2.60 Å, 2 Au at 2.99 Å, 4 Cs at 3.70 Å
Volume 114.5 Å³ per formula unit, formation energy -51 kcal/mol

Fe5Ti3O12
Space group P1 (No. 1), 40 atoms in the conventional cell
Cell: a = 5.464 Å, b = 7.443 Å, c = 10.114 Å, α = 89.90 °, β = 89.96 °, γ = 83.92 °
Ti ×1 at 0.2913 0.1438 0.4998; neighbours 6 O at 1.84–2.10 Å
Ti ×1 at 0.7958 0.6477 0.2495; neighbours 6 O at 1.87–2.08 Å
Ti ×1 at 0.2073 0.3542 0.7491; neighbours 6 O at 1.85–2.13 Å
Ti ×1 at 0.2888 0.1472 0.0036; neighbours 6 O at 1.86–2.09 Å
Ti ×1 at 0.7072 0.8532 0.5028; neighbours 6 O at 1.84–2.13 Å
Ti ×1 at 0.7078 0.8530 0.9976; neighbours 6 O at 1.86–2.09 Å
Fe ×1 at 0.7031 0.3597 0.0006; neighbours 6 O at 1.95–2.16 Å
Fe ×1 at 0.7896 0.6437 0.7472; neighbours 6 O at 1.94–2.13 Å
Fe ×1 at 0.2103 0.8473 0.7501; neighbours 6 O at 2.00–2.16 Å
Fe ×1 at 0.2917 0.6442 0.9990; neighbours 6 O at 2.03–2.18 Å
Fe ×1 at 0.7084 0.3545 0.5001; neighbours 6 O at 1.96–2.14 Å
Fe ×1 at 0.7922 0.1446 0.7524; neighbours 6 O at 2.01–2.20 Å
Fe ×1 at 0.2081 0.8534 0.2482; neighbours 6 O at 2.02–2.21 Å
Fe ×1 at 0.2906 0.6443 0.4975; neighbours 6 O at 2.00–2.19 Å
Fe ×1 at 0.7885 0.1497 0.2505; neighbours 6 O at 2.01–2.19 Å
Fe ×1 at 0.2116 0.3569 0.2514; neighbours 6 O at 1.93–2.15 Å
O ×1 at 0.6540 0.5996 0.9210; neighbours 3 Fe at 1.95–2.12 Å, 1 Ti at 2.09 Å
O ×1 at 0.0096 0.2500 0.9083; neighbours 2 Ti at 1.90–2.13 Å, 2 Fe at 2.01–2.17 Å
O ×1 at 0.1507 0.5843 0.8202; neighbours 1 Ti at 1.85 Å, 3 Fe at 2.04–2.14 Å
O ×1 at 0.1642 0.1047 0.6680; neighbours 2 Ti at 1.87–2.07 Å, 2 Fe at 2.08–2.20 Å
O ×1 at 0.3506 0.9135 0.9324; neighbours 2 Ti at 1.88–2.06 Å, 2 Fe at 2.08–2.17 Å
O ×1 at 0.5053 0.7453 0.6475; neighbours 3 Fe at 1.94–2.11 Å, 1 Ti at 2.05 Å
O ×1 at 0.4793 0.2582 0.8496; neighbours 2 Ti at 1.88–2.09 Å, 2 Fe at 2.07–2.14 Å
O ×1 at 0.6525 0.0898 0.5680; neighbours 2 Ti at 1.88–2.09 Å, 2 Fe at 2.07–2.14 Å
O ×1 at 0.6631 0.5970 0.4169; neighbours 2 Ti at 1.89–2.13 Å, 2 Fe at 1.98–2.19 Å
O ×1 at 0.8460 0.8972 0.8341; neighbours 1 Ti at 1.86 Å, 3 Fe at 2.01–2.16 Å
O ×1 at 0.8504 0.4001 0.6734; neighbours 3 Fe at 1.96–2.12 Å, 1 Ti at 2.09 Å
O ×1 at 0.0105 0.2501 0.4089; neighbours 1 Ti at 1.89 Å, 3 Fe at 1.98–2.19 Å
O ×1 at 0.9804 0.7569 0.5951; neighbours 1 Ti at 1.84 Å, 3 Fe at 2.06–2.16 Å
O ×1 at 0.1495 0.5989 0.3199; neighbours 3 Fe at 1.93–2.08 Å, 1 Ti at 2.06 Å
O ×1 at 0.1535 0.1028 0.1680; neighbours 1 Ti at 1.86 Å, 3 Fe at 2.02–2.16 Å
O ×1 at 0.3540 0.3919 0.5856; neighbours 2 Ti at 1.87–2.10 Å, 2 Fe at 2.07–2.11 Å
O ×1 at 0.3483 0.9154 0.4302; neighbours 2 Ti at 1.84–2.10 Å, 2 Fe at 2.07–2.18 Å
O ×1 at 0.5225 0.7442 0.1525; neighbours 2 Ti at 1.87–2.07 Å, 2 Fe at 2.06–2.18 Å
O ×1 at 0.4940 0.2571 0.3541; neighbours 3 Fe at 1.94–2.07 Å, 1 Ti at 2.07 Å
O ×1 at 0.6502 0.0903 0.0662; neighbours 2 Ti at 1.89–2.07 Å, 2 Fe at 2.08–2.16 Å
O ×1 at 0.8345 0.8932 0.3339; neighbours 2 Ti at 1.88–2.05 Å, 2 Fe at 2.08–2.21 Å
O ×1 at 0.8465 0.4142 0.1734; neighbours 1 Ti at 1.90 Å, 3 Fe at 1.98–2.17 Å
O ×1 at 0.9826 0.7550 0.0939; neighbours 2 Ti at 1.87–2.08 Å, 2 Fe at 2.04–2.16 Å
O ×1 at 0.3558 0.3930 0.0795; neighbours 3 Fe at 1.94–2.05 Å, 1 Ti at 2.05 Å
Volume 204.5 Å³ per formula unit, formation energy -1083 kcal/mol

Ba3Pb2B3BrO9
Space group C222_1 (No. 20), 72 atoms in the conventional cell
Cell: a = 10.495 Å, b = 14.029 Å, c = 8.080 Å
Ba ×4 at 0.7617 0.0000 0.5000; neighbours 7 O at 2.63–2.94 Å, 2 Br at 3.45 Å
Ba ×4 at 0.5000 0.8510 0.7500; neighbours 8 O at 2.67–2.91 Å, 1 Br at 3.68 Å
Ba ×4 at 0.5000 0.8478 0.2500; neighbours 10 O at 2.70–3.08 Å
B ×4 at 0.3808 0.0000 0.5000; neighbours 3 O at 1.37–1.40 Å
B ×8 at 0.7127 0.2818 0.9572; neighbours 3 O at 1.37 Å
Pb ×8 at 0.1518 0.8830 0.5851; neighbours 4 O at 2.28–2.81 Å, 2 Br at 3.17–3.55 Å
Br ×4 at 0.5000 0.4116 0.2500; neighbours 4 Pb at 3.17–3.55 Å, 3 Ba at 3.45–3.68 Å
O ×8 at 0.3346 0.8047 0.5116; neighbours 1 B at 1.38 Å, 1 Pb at 2.29 Å, 2 Ba at 2.67–2.80 Å
O ×8 at 0.6683 0.8116 0.4948; neighbours 1 B at 1.37 Å, 3 Ba at 2.70–2.82 Å, 1 Pb at 2.81 Å
O ×4 at 0.5114 0.0000 0.5000; neighbours 1 B at 1.37 Å, 5 Ba at 2.63–2.94 Å
O ×8 at 0.3168 0.9940 0.6509; neighbours 1 B at 1.40 Å, 1 Pb at 2.39 Å, 3 Ba at 2.89–3.04 Å
O ×8 at 0.6373 0.3366 0.8544; neighbours 1 B at 1.38 Å, 1 Pb at 2.28 Å, 2 Ba at 2.79–3.08 Å
Volume 297.4 Å³ per formula unit, formation energy -1086 kcal/mol

Bi2C3N6
Space group R32 (No. 155), 33 atoms in the conventional cell
Cell: a = 6.845 Å, c = 15.119 Å
Bi ×6 at 0.3333 0.6667 0.5001; neighbours 6 N at 2.30–2.63 Å
C ×9 at 0.2565 0.2565 0.0000; neighbours 2 N at 1.23 Å
N ×18 at 0.0839 0.7855 0.9258; neighbours 1 C at 1.23 Å, 2 Bi at 2.30–2.63 Å
Volume 204.5 Å³ per formula unit, formation energy 132 kcal/mol

CuH8C2NCl3
Space group C2/c (No. 15), 120 atoms in the conventional cell
Cell: a = 17.748 Å, b = 8.276 Å, c = 11.701 Å, β = 125.37 °
Cu ×8 at 0.9649 0.6208 0.5778; neighbours 5 Cl at 2.26–2.65 Å
H ×8 at 0.8795 0.8987 0.6875; neighbours 1 N at 1.03 Å
H ×8 at 0.9159 0.9892 0.8364; neighbours 1 N at 1.03 Å
H ×8 at 0.7753 0.1203 0.5570; neighbours 1 C at 1.09 Å
H ×8 at 0.8947 0.1746 0.6605; neighbours 1 C at 1.09 Å
H ×8 at 0.8261 0.2214 0.7216; neighbours 1 C at 1.09 Å
H ×8 at 0.7578 0.9930 0.7717; neighbours 1 C at 1.09 Å
H ×8 at 0.8071 0.7974 0.7951; neighbours 1 C at 1.09 Å
H ×8 at 0.7278 0.8749 0.6224; neighbours 1 C at 1.09 Å
C ×8 at 0.8373 0.1352 0.6629; neighbours 3 H at 1.09 Å, 1 N at 1.48 Å
C ×8 at 0.7820 0.9054 0.7306; neighbours 3 H at 1.09 Å, 1 N at 1.48 Å
N ×8 at 0.8598 0.9767 0.7342; neighbours 2 H at 1.03 Å, 2 C at 1.48 Å
Cl ×8 at 0.8811 0.5858 0.6674; neighbours 2 Cu at 2.28–2.65 Å
Cl ×8 at 0.9543 0.3518 0.5208; neighbours 2 Cu at 2.30 Å
Cl ×8 at 0.9261 0.8853 0.5377; neighbours 1 Cu at 2.26 Å
Volume 175.2 Å³ per formula unit, formation energy -154 kcal/mol

TbFeSb3
Space group Pbcm (No. 57), 40 atoms in the conventional cell
Cell: a = 12.337 Å, b = 6.079 Å, c = 11.970 Å
Tb ×4 at 0.6994 0.7500 0.0000; neighbours 9 Sb at 3.14–3.36 Å, 2 Fe at 3.42 Å, 4 Tb at 4.15–4.39 Å
Tb ×4 at 0.3077 0.7225 0.7500; neighbours 9 Sb at 3.12–3.30 Å, 2 Fe at 3.19 Å, 4 Tb at 4.15–4.39 Å
Fe ×8 at 0.1046 0.9614 0.8614; neighbours 6 Sb at 2.59–2.66 Å, 1 Fe at 2.67 Å, 2 Tb at 3.19–3.42 Å
Sb ×4 at 0.9717 0.7500 0.0000; neighbours 4 Fe at 2.59–2.66 Å, 5 Sb at 3.12–3.31 Å, 1 Tb at 3.36 Å
Sb ×4 at 0.7768 0.7379 0.7500; neighbours 2 Fe at 2.60 Å, 1 Sb at 3.00 Å, 4 Tb at 3.12–3.30 Å
Sb ×8 at 0.5035 0.4878 0.8761; neighbours 4 Sb at 2.97–3.04 Å, 4 Tb at 3.19–3.25 Å
Sb ×4 at 0.2288 0.7500 0.0000; neighbours 2 Fe at 2.60 Å, 4 Tb at 3.15 Å, 1 Sb at 3.17 Å
Sb ×4 at 0.9392 0.1061 0.7500; neighbours 4 Fe at 2.59 Å, 3 Sb at 3.00–3.31 Å, 1 Tb at 3.13 Å
Volume 112.2 Å³ per formula unit, formation energy -65 kcal/mol

Ba3La3Mn2W3O18
Space group P1 (No. 1), 29 atoms in the conventional cell
Cell: a = 5.709 Å, b = 5.732 Å, c = 13.943 Å, α = 90.32 °, β = 101.22 °, γ = 119.72 °
Ba ×1 at 0.8343 0.9098 0.7455; neighbours 12 O at 2.71–3.04 Å
Ba ×1 at 0.3907 0.1866 0.5727; neighbours 12 O at 2.72–3.03 Å
Ba ×1 at 0.1670 0.0959 0.2555; neighbours 12 O at 2.58–3.20 Å
La ×1 at 0.6353 0.8084 0.4418; neighbours 11 O at 2.47–3.41 Å
La ×1 at 0.2702 0.6311 0.9060; neighbours 12 O at 2.43–3.32 Å
La ×1 at 0.7250 0.3541 0.0811; neighbours 12 O at 2.43–3.36 Å
Mn ×1 at 0.4438 0.7296 0.1727; neighbours 6 O at 2.09–2.20 Å
Mn ×1 at 0.5529 0.2698 0.8281; neighbours 6 O at 2.09–2.19 Å
W ×1 at 0.0014 0.9930 0.0015; neighbours 6 O at 1.94–1.98 Å
W ×1 at 0.1099 0.5455 0.6545; neighbours 6 O at 1.86–2.00 Å
W ×1 at 0.8927 0.4605 0.3418; neighbours 6 O at 1.86–2.03 Å
O ×1 at 0.7324 0.7819 0.0810; neighbours 1 W at 1.97 Å, 1 Mn at 2.19 Å, 3 La at 2.43–3.30 Å, 1 Ba at 2.91 Å
O ×1 at 0.1483 0.3441 0.0800; neighbours 1 W at 1.97 Å, 1 Mn at 2.20 Å, 3 La at 2.45–3.26 Å, 1 Ba at 2.85 Å
O ×1 at 0.2879 0.9211 0.0668; neighbours 1 W at 1.94 Å, 1 Mn at 2.16 Å, 3 La at 2.47–3.29 Å, 1 Ba at 3.12 Å
O ×1 at 0.3517 0.4516 0.7474; neighbours 1 W at 1.98 Å, 1 Mn at 2.09 Å, 1 La at 2.65 Å, 3 Ba at 2.71–3.04 Å
O ×1 at 0.8681 0.3982 0.7499; neighbours 1 W at 1.99 Å, 1 Mn at 2.10 Å, 1 La at 2.60 Å, 3 Ba at 2.71–3.03 Å
O ×1 at 0.2986 0.8816 0.7498; neighbours 1 W at 2.00 Å, 1 Mn at 2.10 Å, 1 La at 2.60 Å, 3 Ba at 2.72–3.01 Å
O ×1 at 0.9285 0.2009 0.5855; neighbours 1 W at 1.86 Å, 1 La at 2.61 Å, 3 Ba at 2.72–3.00 Å
O ×1 at 0.3889 0.7082 0.5850; neighbours 1 W at 1.87 Å, 1 La at 2.57 Å, 3 Ba at 2.74–3.00 Å
O ×1 at 0.8779 0.6614 0.5868; neighbours 1 W at 1.87 Å, 1 La at 2.61 Å, 3 Ba at 2.73–3.03 Å
O ×1 at 0.1655 0.3881 0.4040; neighbours 1 W at 1.86 Å, 2 La at 2.51–3.34 Å, 2 Ba at 2.66–2.97 Å
O ×1 at 0.6299 0.2296 0.4105; neighbours 1 W at 1.88 Å, 2 La at 2.47–3.33 Å, 2 Ba at 2.81–2.83 Å
O ×1 at 0.0556 0.7974 0.4169; neighbours 1 W at 1.87 Å, 2 La at 2.52–3.23 Å, 2 Ba at 2.73–2.81 Å
O ×1 at 0.6953 0.1427 0.2383; neighbours 1 W at 1.99 Å, 1 Mn at 2.14 Å, 2 La at 2.50–3.41 Å, 2 Ba at 2.80–2.95 Å
O ×1 at 0.0941 0.6143 0.2396; neighbours 1 W at 1.94 Å, 1 Mn at 2.17 Å, 1 La at 2.57 Å, 2 Ba at 2.58–3.20 Å
O ×1 at 0.6211 0.5809 0.2828; neighbours 1 W at 2.03 Å, 1 Mn at 2.09 Å, 2 La at 2.53–3.36 Å, 2 Ba at 2.66–3.15 Å
O ×1 at 0.7119 0.0640 0.9300; neighbours 1 W at 1.98 Å, 1 Mn at 2.19 Å, 3 La at 2.47–3.32 Å, 1 Ba at 3.03 Å
O ×1 at 0.8526 0.6414 0.9228; neighbours 1 W at 1.98 Å, 1 Mn at 2.16 Å, 3 La at 2.47–3.26 Å, 1 Ba at 2.93 Å
O ×1 at 0.2682 0.2083 0.9220; neighbours 1 W at 1.97 Å, 1 Mn at 2.18 Å, 3 La at 2.43–3.32 Å, 1 Ba at 2.92 Å
Volume 385.9 Å³ per formula unit, formation energy -1965 kcal/mol

EuBrO2
Space group P2_1/m (No. 11), 8 atoms in the conventional cell
Cell: a = 5.702 Å, b = 4.112 Å, c = 6.560 Å, β = 112.73 °
Eu ×2 at 0.2084 0.7500 0.3585; neighbours 6 O at 2.31–2.51 Å, 4 Br at 3.08–3.49 Å
Br ×2 at 0.2099 0.7500 0.8902; neighbours 4 Eu at 3.08–3.49 Å
O ×2 at 0.8503 0.7500 0.4914; neighbours 3 Eu at 2.36–2.51 Å
O ×2 at 0.5863 0.7500 0.6633; neighbours 3 Eu at 2.31–2.40 Å
Volume 70.9 Å³ per formula unit, formation energy -147 kcal/mol